# Median bond lengths in relaxed crystals (calculated)

| bond | neighbours | average length, median (Å) | average length, middle 80% (Å) | crystals | example |
| --- | --- | --- | --- | --- | --- |
| Be–N | 3 | 1.64 | 1.61–1.66 | 6 | BaBe2N2 |
| Mg–N | 3 | 2.09 | 2.04–2.14 | 17 | Mg2ZnN2 |
| Ca–N | 3 | 2.39 | 2.33–2.43 | 24 | Ca8H3N4 |
| Sr–N | 3 | 2.58 | 2.51–2.64 | 17 | Sr8PbN6 |
| Ba–N | 3 | 2.73 | 2.55–2.83 | 8 | LiBa2N |

* * *

# BeN6O14 polymorphs (±7 meV/atom)

A) P1, 299.9 Å³ per formula unit, energy above the lowest 223 meV/atom; a = 6.663 Å, b = 7.581 Å, c = 12.144 Å, α = 93.7 °, β = 93.0 °, γ = 100.9 °
   Be: 4 O at 1.57–1.81 Å
   N: 1 to 3 O at 1.08–1.32 Å
   O: 0 to 2 O at 1.21–1.27 Å, 0 to 1 N at 1.08–1.32 Å, 0 to 1 Be at 1.57–1.81 Å

B) Fdd2, 241.9 Å³ per formula unit, energy above the lowest 0 meV/atom; a = 13.324 Å, b = 23.897 Å, c = 6.077 Å
   Be: 4 O at 1.62–1.64 Å
   N: 1 to 3 O at 1.07–1.31 Å
   O: 1 N at 1.07–1.31 Å, 0 to 1 Be at 1.62–1.64 Å